## Mixtures of solids and their lowest-energy products at 0 K (calculated)

Rh2O3 + 3 Mg ⟶ 2 Rh + 3 MgO   -14.49 ± 0.16 eV
4 K2O + 4 GeO2 ⟶ K2Ge2O5 + K6Ge2O7   -9.65 ± 0.4 eV
15 Rb2Se + 15 FeSe ⟶ 3 Fe + 4 Rb3Fe2Se4 + 2 Rb9Fe2Se7   -11.86 ± 1.5 eV